## Crystal structures (calculated, ±0.6 kJ/mol per atom)

### Nd
Space group P6_3/mmc (No. 194), 4 atoms in the conventional cell
Cell: a = 3.604 Å, c = 11.671 Å
Nd ×2; neighbours 12 Nd at 3.58–3.60 Å
Nd ×2; neighbours 12 Nd at 3.58–3.60 Å
Volume 32.8 Å³ per formula unit, formation energy 0 kJ/mol
Same arrangement of atoms: Rh, Er, Ac, Re

### Nd
Space group Im-3m (No. 229), 2 atoms in the conventional cell
Cell: a = 4.060 Å
Nd ×2; neighbours 14 Nd at 3.52–4.06 Å
Volume 33.5 Å³ per formula unit, formation energy 9 kJ/mol
Same arrangement of atoms: Cr, Au, Tm, Cs


## Nd7T3 (P6_3mc), T = Ni, Pd and Pt (±0.05 eV per atom)

- Nd7Ni3: a 9.825 Å, c 6.236 Å, volume per formula unit 260.6 Å³, energy of formation -2.16 eV per formula unit
- Nd7Pd3: a 10.072 Å, c 6.311 Å, volume per formula unit 277.2 Å³, energy of formation -5.09 eV per formula unit
- Nd7Pt3: a 10.073 Å, c 6.287 Å, volume per formula unit 276.2 Å³, energy of formation -7.40 eV per formula unit


## Polymorphs of Ba6Nd2Al4O15 (±7 meV/atom)

1) P2/c, 432.3 Å³ per formula unit, energy above the lowest 0 meV/atom; a = 7.907 Å, b = 5.934 Å, c = 18.433 Å, β = 91.4 °
   Ba: 8 to 10 O at 2.50–3.60 Å
   Nd: 6 O at 2.28–2.44 Å
   Al: 4 O at 1.73–1.78 Å
   O: 1 to 2 Al at 1.73–1.78 Å, 3 to 4 Ba at 2.50–3.60 Å, 0 to 1 Nd at 2.28–2.44 Å

2) Cc, 403.2 Å³ per formula unit, energy above the lowest 17 meV/atom; a = 11.626 Å, b = 19.908 Å, c = 6.969 Å, β = 90.6 °
   Ba: 6 to 12 O at 2.53–3.36 Å
   Nd: 8 O at 2.34–2.66 Å
   Al: 4 to 6 O at 1.73–2.09 Å
   O: 1 to 2 Al at 1.73–2.09 Å, 2 to 5 Ba at 2.53–3.36 Å, 0 to 2 Nd at 2.34–2.66 Å